# Lowest-energy products of mixtures of solids, 0 K (computed, from a machine-learned potential)

La2Se3 + BeSe: no products of lower energy found

Cr2Se3 + OsSe2: no products of lower energy found

2 AuCl3 + 3 Ni -> 2 Au + 3 NiCl2
Formation energies (eV): AuCl3 -1.251; Ni 0.000; Au 0.000; NiCl2 -3.238.
ΔE = 2×(0.000) + 3×(-3.238) − 2×(-1.251) − 3×(0.000) ≈ -7.21 ± 0.2 eV

PtF4 + HgF2: no products of lower energy found

BCl3 + Y -> B + YCl3
Formation energies (eV): BCl3 -4.61; Y 0.00; B 0.00; YCl3 -10.55.
ΔE = 1×(0.00) + 1×(-10.55) − 1×(-4.61) − 1×(0.00) = -5.94 ± 0.1 eV

4 CrO3 + 3 Ir -> 2 Cr2O3 + 3 IrO2
Formation energies (eV): CrO3 -6.080; Ir 0.000; Cr2O3 -11.748; IrO2 -2.588.
ΔE = 2×(-11.748) + 3×(-2.588) − 4×(-6.080) − 3×(0.000) ≈ -6.94 ± 0.4 eV

* * *

# Bond lengths by coordination number

| bond | neighbours | average length, median (Å) | average length, middle 80% (Å) | crystals | example |
| --- | --- | --- | --- | --- | --- |
| La–Se | 6 | 3.01 | 2.98–3.02 | 12 | LaSe |
| Ce–Se | 6 | 2.97 | 2.92–2.99 | 10 | CsHgCeSe3 |
| Pr–Se | 6 | 2.95 | 2.93–2.97 | 14 | PrSe |
| Nd–Se | 6 | 2.94 | 2.89–2.95 | 14 | CsCuNd2Se4 |
| Pm–Se | 6 | 2.91 | 2.88–2.93 | 4 | MgPm2Se4 |
| Sm–Se | 6 | 2.92 | 2.89–3.00 | 32 | LiSmSe2 |
| Eu–Se | 6 | 3.07 | 2.88–3.09 | 13 | NaEuSe2 |
| Gd–Se | 6 | 2.88 | 2.86–2.91 | 21 | CdGd2Se4 |
| Tb–Se | 6 | 2.86 | 2.85–2.89 | 21 | CsAg3Tb2Se5 |
| Dy–Se | 6 | 2.84 | 2.80–2.89 | 29 | CsCu3Dy2Se5 |
| Ho–Se | 6 | 2.83 | 2.81–2.85 | 34 | RbHoSe2 |
| Er–Se | 6 | 2.83 | 2.80–2.86 | 37 | CsEr3Se5 |
| Tm–Se | 6 | 2.81 | 2.78–2.87 | 27 | MgTm2Se4 |
| Yb–Se | 6 | 2.82 | 2.76–2.93 | 30 | YbSmSe3 |
| Lu–Se | 6 | 2.79 | 2.77–2.81 | 29 | CuPbLuSe3 |

* * *

# Lowest-energy products of mixtures of solids, 0 K

La2Se3 + H2Se → H2 + 2 LaSe2
Formation energies (kcal/mol): La2Se3 -265.54; H2Se 0.22; H2 0.00; LaSe2 -138.93.
ΔE = 1×(0.00) + 2×(-138.93) − 1×(-265.54) − 1×(0.22) ≈ -13 ± 10 kcal/mol

NaI + In: no products of lower energy found

LuBr3 + CsBr: no products of lower energy found

* * *

# Polymorphs of LaSe (±7 meV/atom)

A) P-1, 134.8 Å³ per formula unit, relative energy 351 meV/atom; a = 4.183 Å, b = 4.183 Å, c = 30.819 Å, α = 90.4 °, β = 90.5 °, γ = 90.0 °
   La (0.544, 0.802, 0.292): 5 Se at 3.00–3.04 Å
   La (0.039, 0.297, 0.210): 5 Se at 3.00–3.04 Å
   Se (0.045, 0.303, 0.309): 5 La at 3.00–3.04 Å
   Se (0.538, 0.796, 0.193): 5 La at 3.00–3.04 Å

B) Fm-3m, 55.1 Å³ per formula unit, relative energy 0 meV/atom; a = 6.042 Å
   La (0.000, 0.000, 0.500): 6 Se at 3.02 Å
   Se (0.000, 0.500, 0.500): 6 La at 3.02 Å

C) Pm-3m, 49.8 Å³ per formula unit, relative energy 194 meV/atom; a = 3.679 Å
   La (0.000, 0.000, 0.000): 8 Se at 3.19 Å
   Se (0.500, 0.500, 0.500): 8 La at 3.19 Å

* * *

# Bond lengths by coordination number

| bond | neighbours | average length, median (Å) | average length, middle 80% (Å) | crystals | example |
| --- | --- | --- | --- | --- | --- |
| La–Se | 6 | 3.01 | 2.98–3.02 | 12 | CsCuLa2Se4 |
| La–Se | 7 | 3.09 | 3.02–3.14 | 7 | La3LuSe6 |
| La–Se | 8 | 3.13 | 3.10–3.17 | 42 | LaEr2Se4 |
| La–Se | 9 | 3.14 | 3.08–3.22 | 9 | KLaP2Se6 |

* * *

# Polymorphs of NaLaSe2 (±0.6 kcal/mol)

A) R-3m, 111.4 Å³ per formula unit, energy above the lowest 0.0 kcal/mol; a = 4.332 Å, c = 20.573 Å
   Na (0.667, 0.333, 0.333): 6 Se at 3.07 Å
   La (0.333, 0.667, 0.167): 6 Se at 3.00 Å
   Se (0.667, 0.333, 0.086): 3 La at 3.00 Å, 3 Na at 3.07 Å
B) P4/mmm, 109.1 Å³ per formula unit, energy above the lowest 7.6 kcal/mol; a = 4.313 Å, c = 5.864 Å
   Na (0.500, 0.500, 0.000): 6 Se at 2.93–3.05 Å
   La (0.000, 0.000, 0.500): 6 Se at 2.93–3.05 Å
   Se (0.500, 0.500, 0.500): 2 Na at 2.93 Å, 4 La at 3.05 Å
   Se (0.000, 0.000, 0.000): 2 La at 2.93 Å, 4 Na at 3.05 Å

* * *

# Reaction energies between solids at 0 K

La2Se3 + 2 NdBr3 = 2 LaBr3 + Nd2Se3   −9 ± 9 kcal/mol
Sc2Te3 + Nd2S3 = Sc2S3 + Nd2Te3   −10 ± 7 kcal/mol
Cs2S + MgBr2 = 2 CsBr + MgS   −63 ± 3 kcal/mol
4 LuN + 3 ZrCl4 = 4 LuCl3 + Zr3N4   −105 ± 18 kcal/mol

* * *

# Polymorphs of La2Se2O (±0.8 kcal/mol)

A) P2_1/c, 121.0 Å³ per formula unit, energy above the lowest 0.0 kcal/mol; a = 8.933 Å, b = 7.430 Å, c = 7.401 Å, β = 99.8 °
   La (0.642, 0.554, 0.754): 1 O at 2.40 Å, 6 Se at 2.97–3.11 Å
   La (0.924, 0.145, 0.678): 3 O at 2.42–2.44 Å, 5 Se at 3.04–4.07 Å
   Se (0.579, 0.223, 0.528): 5 La at 2.97–3.15 Å
   Se (0.822, 0.867, 0.938): 6 La at 3.02–4.07 Å
   O (0.885, 0.415, 0.851): 4 La at 2.40–2.44 Å
B) Pnma, 124.7 Å³ per formula unit, energy above the lowest 1.0 kcal/mol; a = 16.427 Å, b = 4.146 Å, c = 7.325 Å
   La (0.038, 0.750, 0.701): 3 O at 2.42 Å, 6 Se at 3.15–3.94 Å
   La (0.167, 0.750, 0.258): 1 O at 2.36 Å, 5 Se at 2.96–3.02 Å
   Se (0.103, 0.250, 0.008): 5 La at 2.96–3.24 Å
   Se (0.175, 0.250, 0.548): 6 La at 2.97–3.94 Å
   O (0.032, 0.750, 0.370): 4 La at 2.36–2.43 Å

* * *

# Polymorphs of La2FeSe2O2 (±5 kJ/mol)

1) C2/m, 137.0 Å³ per formula unit, relative energy 0.0 kJ/mol; a = 11.380 Å, b = 3.947 Å, c = 7.149 Å, β = 121.4 °
   La: 3 O at 2.35–2.41 Å, 6 Se at 3.09–4.06 Å
   Fe: 2 O at 1.96 Å, 4 Se at 2.82 Å
   Se: 2 Fe at 2.82 Å, 6 La at 3.09–4.06 Å
   O: 1 Fe at 1.96 Å, 3 La at 2.35–2.41 Å
2) Pnma, 140.5 Å³ per formula unit, relative energy 7.8 kJ/mol; a = 17.317 Å, b = 3.980 Å, c = 16.315 Å
   La: 3 to 4 O at 2.31–2.47 Å, 4 to 5 Se at 3.06–3.42 Å
   Fe: 0 to 2 O at 1.89 Å, 4 Se at 2.48–2.97 Å
   Se: 0 to 4 Fe at 2.48–2.97 Å, 2 to 6 La at 3.06–3.42 Å
   O: 0 to 1 Fe at 1.89 Å, 3 to 4 La at 2.31–2.47 Å

* * *

# Polymorphs of LaCrSe2O (±0.8 kcal/mol)

1) C2/m, 93.6 Å³ per formula unit, energy above the lowest 0.0 kcal/mol
   La: 3 O at 2.37–2.45 Å, 7 Se at 3.15–3.91 Å
   Cr: 2 O at 1.98 Å, 4 Se at 2.59 Å
   Cr: 6 Se at 2.54–2.56 Å
   Se: 2 Cr at 2.54 Å, 3 La at 3.15 Å
   Se: 3 Cr at 2.56–2.59 Å, 4 La at 3.22–3.91 Å
   O: 1 Cr at 1.98 Å, 3 La at 2.37–2.45 Å

2) Pnma, 95.0 Å³ per formula unit, energy above the lowest 0.2 kcal/mol
   La: 3 O at 2.35–2.46 Å, 7 Se at 3.11–4.02 Å
   Cr: 1 O at 1.96 Å, 5 Se at 2.51–2.60 Å
   Se: 2 Cr at 2.60 Å, 5 La at 3.24–4.02 Å
   Se: 3 Cr at 2.51–2.54 Å, 2 La at 3.11–3.16 Å
   O: 1 Cr at 1.96 Å, 3 La at 2.35–2.46 Å